# Rb2AgTCl6 in Fm-3m (No. 225): T = As, Sb and Bi (calculated, ±3 kJ/mol per atom)

| compound | a (Å) | volume per formula unit (Å³) | T–Cl distance (Å) | formation energy from the elements (kJ/mol) |
| --- | --- | --- | --- | --- |
| Rb2AgAsCl6 | 10.234 | 267.9 | 2.47 | -1317 |
| Rb2AgSbCl6 | 10.527 | 291.7 | 2.61 | -1392 |
| Rb2AgBiCl6 | 10.629 | 300.2 | 2.67 | -1411 |

# Rb2AgMCl6 in Fm-3m (No. 225): M = La, Eu, Gd and Tm

| compound | a (Å) | volume per formula unit (Å³) | M–Cl distance (Å) | formation energy from the elements (kJ/mol) |
| --- | --- | --- | --- | --- |
| Rb2AgLaCl6 | 10.830 | 317.6 | 2.74 | −2019 |
| Rb2AgEuCl6 | 10.638 | 300.9 | 2.64 | −1935 |
| Rb2AgGdCl6 | 10.617 | 299.2 | 2.63 | −2026 |
| Rb2AgTmCl6 | 10.501 | 289.5 | 2.57 | −2050 |

# Rb2AgMCl6 in Fm-3m (No. 225): M = Sc, Y and La (±0.03 eV per atom)

| compound | a (Å) | M–Cl distance (Å) | formation energy (eV per formula unit) |
| --- | --- | --- | --- |
| Rb2AgScCl6 | 10.279 | 2.46 | -20.78 |
| Rb2AgYCl6 | 10.550 | 2.60 | -21.33 |
| Rb2AgLaCl6 | 10.830 | 2.74 | -20.93 |